## Crystal structures (calculated, ±0.7 kcal/mol per atom)

### BaCoNd2O5
Space group Immm (No. 71), 18 atoms in the conventional cell
Cell: a = 3.798 Å, b = 5.904 Å, c = 11.714 Å
Ba ×2 at 0.0000 0.0000 0.5000; neighbours 10 O at 2.95–2.97 Å
Nd ×4 at 0.5000 0.0000 0.7970; neighbours 7 O at 2.33–2.47 Å
Co ×2 at 0.5000 0.5000 0.5000; neighbours 6 O at 1.90–2.23 Å
O ×8 at 0.0000 0.2434 0.8539; neighbours 1 Co at 2.23 Å, 3 Nd at 2.33–2.47 Å, 2 Ba at 2.97 Å
O ×2 at 0.5000 0.0000 0.0000; neighbours 2 Co at 1.90 Å, 2 Nd at 2.38 Å, 2 Ba at 2.95 Å
Volume 131.3 Å³ per formula unit, formation energy -631 kcal/mol

### BaCoNd2S5
Space group I4/mcm (No. 140), 36 atoms in the conventional cell
Cell: a = 7.753 Å, c = 13.485 Å
Ba ×4 at 0.0000 0.0000 0.2500; neighbours 10 S at 3.35–3.37 Å
Nd ×8 at 0.1620 0.3380 0.0000; neighbours 8 S at 2.75–3.01 Å
Co ×4 at 0.0000 0.5000 0.2500; neighbours 4 S at 2.26 Å
S ×16 at 0.8514 0.3514 0.1341; neighbours 1 Co at 2.26 Å, 3 Nd at 2.75–3.01 Å, 2 Ba at 3.35 Å
S ×4 at 0.5000 0.5000 0.0000; neighbours 4 Nd at 2.91 Å, 2 Ba at 3.37 Å
Volume 202.7 Å³ per formula unit, formation energy -419 kcal/mol

## Crystal structure

BaCoO2
Space group P3_121 (No. 152), 12 atoms in the conventional cell
Cell: a = 5.860 Å, c = 6.711 Å
Ba ×3 at 0.6529 0.0000 0.3333; neighbours 8 O at 2.65–3.25 Å
Co ×3 at 0.5866 0.0000 0.8333; neighbours 4 O at 1.92–2.01 Å
O ×6 at 0.1248 0.4246 0.3736; neighbours 2 Co at 1.92–2.01 Å, 4 Ba at 2.65–3.25 Å
Volume 66.5 Å³ per formula unit, formation energy -192 kcal/mol